## Na2MgSiO4 polymorphs (computed, from a machine-learned potential, ±1.2 kcal/mol)

a) Pna2_1, 100.3 Å³ per formula unit, energy above the lowest 0.4 kcal/mol; a = 10.893 Å, b = 5.257 Å, c = 7.008 Å
   Na (0.088, 0.262, 0.130): 5 O at 2.28–2.71 Å
   Na (0.343, 0.291, 0.384): 5 O at 2.24–3.03 Å
   Mg (0.842, 0.198, 0.880): 4 O at 1.92–1.96 Å
   Si (0.906, 0.694, 0.132): 4 O at 1.63 Å
   O (0.889, 0.388, 0.103): 1 Si at 1.63 Å, 1 Mg at 1.92 Å, 2 Na at 2.24–2.28 Å
   O (0.052, 0.754, 0.161): 1 Si at 1.64 Å, 1 Mg at 1.94 Å, 3 Na at 2.26–2.71 Å
   O (0.855, 0.838, 0.942): 1 Si at 1.63 Å, 1 Mg at 1.94 Å, 2 Na at 2.30–2.33 Å
   O (0.671, 0.278, 0.823): 1 Si at 1.64 Å, 1 Mg at 1.96 Å, 3 Na at 2.31–3.03 Å
b) Pc, 99.8 Å³ per formula unit, energy above the lowest 0.0 kcal/mol; a = 5.236 Å, b = 5.485 Å, c = 8.688 Å, β = 126.9 °
   Na (0.263, 0.669, 0.750): 5 O at 2.29–2.94 Å
   Na (0.515, 0.817, 0.506): 5 O at 2.24–2.99 Å
   Mg (0.999, 0.815, 1.000): 4 O at 1.92–1.95 Å
   Si (0.747, 0.687, 0.252): 4 O at 1.63 Å
   O (0.696, 0.211, 0.559): 1 Si at 1.63 Å, 1 Mg at 1.95 Å, 2 Na at 2.29–2.34 Å
   O (0.018, 0.156, 0.943): 1 Si at 1.64 Å, 1 Mg at 1.95 Å, 3 Na at 2.32–2.99 Å
   O (0.410, 0.712, 0.223): 1 Si at 1.63 Å, 1 Mg at 1.92 Å, 2 Na at 2.24–2.29 Å
   O (0.851, 0.399, 0.282): 1 Si at 1.64 Å, 1 Mg at 1.95 Å, 3 Na at 2.28–2.94 Å